## Relaxed crystal structures (computed, machine-learned potential, ±1.2 kcal/mol per atom)

### Ba2BiTaO6
Space group R-3 (No. 148), 30 atoms in the conventional cell
Cell: a = 6.066 Å, c = 14.612 Å
Ba ×6; neighbours 12 O at 2.71–3.37 Å
Ta ×3; neighbours 6 O at 1.99 Å
Bi ×3; neighbours 6 O at 2.33 Å
O ×18; neighbours 1 Ta at 1.99 Å, 1 Bi at 2.33 Å, 4 Ba at 2.71–3.37 Å
Volume 155.2 Å³ per formula unit, formation energy -640 kcal/mol
Same arrangement of atoms: Ba2PbCeO6, MgLa2TiO6, Ba2PrNbO6, Ba2SrWO6

### MgP4Br12O4
Space group P1 (No. 1), 21 atoms in the conventional cell
Cell: a = 6.460 Å, b = 9.108 Å, c = 10.394 Å, α = 93.56 °, β = 96.69 °, γ = 90.34 °
Mg ×1; neighbours 1 O at 1.94 Å, 3 Br at 2.39–2.53 Å
P ×1; neighbours 1 O at 1.48 Å, 3 Br at 2.13 Å
P ×1; neighbours 1 O at 1.46 Å, 3 Br at 2.17 Å
P ×1; neighbours 1 O at 1.46 Å, 3 Br at 2.16–2.17 Å
P ×1; neighbours 1 O at 1.47 Å, 2 Br at 2.48–2.54 Å
Br ×1; neighbours 1 P at 2.17 Å
Br ×1; neighbours 1 Mg at 2.50 Å, 1 P at 2.54 Å
Br ×1; neighbours 1 Mg at 2.39 Å
Br ×1; neighbours 1 P at 2.17 Å
Br ×1; neighbours 1 P at 2.14 Å
Br ×1; neighbours 1 P at 2.17 Å
Br ×1; neighbours 1 P at 2.17 Å
Br ×1; neighbours 1 P at 2.16 Å
Br ×1; neighbours 1 P at 2.16 Å
Br ×1; neighbours 1 P at 2.14 Å
Br ×1; neighbours 1 P at 2.48 Å, 1 Mg at 2.53 Å
Br ×1; neighbours 1 P at 2.13 Å
O ×1; neighbours 1 P at 1.46 Å
O ×1; neighbours 1 P at 1.46 Å
O ×1; neighbours 1 P at 1.48 Å, 1 Mg at 1.94 Å
O ×1; neighbours 1 P at 1.47 Å
Volume 606.1 Å³ per formula unit, formation energy -477 kcal/mol

### BeNi3
Space group I4/mmm (No. 139), 8 atoms in the conventional cell
Cell: a = 3.450 Å, c = 6.673 Å
Be ×2; neighbours 12 Ni at 2.40–2.44 Å
Ni ×4; neighbours 8 Ni at 2.40–2.44 Å, 4 Be at 2.40 Å
Ni ×2; neighbours 8 Ni at 2.40 Å, 4 Be at 2.44 Å
Volume 39.7 Å³ per formula unit, formation energy -13 kcal/mol
Same arrangement of atoms: Sr3Ta, Ir3Rh, SmDy3, Rb3Tb

### Li2Mn3B3O9
Space group P1 (No. 1), 51 atoms in the conventional cell
Cell: a = 8.137 Å, b = 8.568 Å, c = 9.221 Å, α = 70.25 °, β = 89.96 °, γ = 61.86 °
Li ×1; neighbours 4 O at 1.88–2.02 Å
Li ×1; neighbours 4 O at 1.89–2.05 Å
Li ×1; neighbours 4 O at 1.91–1.99 Å
Li ×1; neighbours 4 O at 1.81–1.99 Å
Li ×1; neighbours 4 O at 1.87–2.02 Å
Li ×1; neighbours 4 O at 1.90–2.00 Å
Mn ×1; neighbours 5 O at 1.97–2.23 Å
Mn ×1; neighbours 5 O at 1.89–2.02 Å
Mn ×1; neighbours 6 O at 2.07–2.57 Å
Mn ×1; neighbours 5 O at 1.97–2.29 Å
Mn ×1; neighbours 5 O at 2.04–2.23 Å
Mn ×1; neighbours 5 O at 1.90–2.04 Å
Mn ×1; neighbours 6 O at 2.07–2.37 Å
Mn ×1; neighbours 5 O at 1.90–1.99 Å
Mn ×1; neighbours 5 O at 1.98–2.22 Å
B ×1; neighbours 3 O at 1.36–1.40 Å
B ×1; neighbours 3 O at 1.35–1.39 Å
B ×1; neighbours 3 O at 1.35–1.39 Å
B ×1; neighbours 3 O at 1.37–1.39 Å
B ×1; neighbours 3 O at 1.37–1.38 Å
B ×1; neighbours 3 O at 1.36–1.40 Å
B ×1; neighbours 3 O at 1.34–1.39 Å
B ×1; neighbours 3 O at 1.37–1.40 Å
B ×1; neighbours 3 O at 1.36–1.39 Å
O ×1; neighbours 1 B at 1.36 Å, 1 Li at 1.88 Å, 1 Mn at 1.97 Å
O ×1; neighbours 1 B at 1.37 Å, 1 Li at 1.89 Å, 2 Mn at 2.04–2.57 Å
O ×1; neighbours 1 B at 1.40 Å, 2 Li at 1.91–1.96 Å, 1 Mn at 2.04 Å
O ×1; neighbours 1 B at 1.39 Å, 2 Mn at 1.92–2.28 Å, 1 Li at 2.05 Å
O ×1; neighbours 1 B at 1.35 Å, 1 Li at 2.02 Å, 2 Mn at 2.14–2.34 Å
O ×1; neighbours 1 B at 1.37 Å, 2 Mn at 1.90–2.17 Å
O ×1; neighbours 1 B at 1.38 Å, 2 Mn at 1.90–2.17 Å
O ×1; neighbours 1 B at 1.37 Å, 1 Li at 2.00 Å, 2 Mn at 2.13–2.15 Å
O ×1; neighbours 1 B at 1.39 Å, 2 Mn at 1.95–2.29 Å, 1 Li at 2.00 Å
O ×1; neighbours 1 B at 1.38 Å, 1 Li at 1.91 Å, 1 Mn at 1.99 Å
O ×1; neighbours 1 B at 1.36 Å, 1 Li at 1.81 Å, 1 Mn at 1.98 Å
O ×1; neighbours 1 B at 1.39 Å, 2 Li at 1.88–1.93 Å, 1 Mn at 2.07 Å
O ×1; neighbours 1 B at 1.35 Å, 1 Li at 1.99 Å, 2 Mn at 2.12–2.26 Å
O ×1; neighbours 1 B at 1.39 Å, 2 Mn at 1.99–2.21 Å, 1 Li at 1.99 Å
O ×1; neighbours 1 B at 1.38 Å, 2 Mn at 1.89–2.18 Å
O ×1; neighbours 1 B at 1.40 Å, 2 Li at 1.91 Å, 1 Mn at 2.02 Å
O ×1; neighbours 1 B at 1.37 Å, 1 Li at 1.87 Å, 1 Mn at 1.97 Å
O ×1; neighbours 1 B at 1.38 Å, 1 Li at 1.90 Å, 2 Mn at 2.07–2.37 Å
O ×1; neighbours 1 B at 1.37 Å, 1 Li at 1.96 Å, 2 Mn at 2.14–2.18 Å
O ×1; neighbours 1 B at 1.39 Å, 1 Li at 1.92 Å, 2 Mn at 1.97–2.23 Å
O ×1; neighbours 1 B at 1.38 Å, 2 Mn at 1.90–2.20 Å
O ×1; neighbours 1 B at 1.36 Å, 2 Mn at 1.95–2.23 Å
O ×1; neighbours 1 B at 1.39 Å, 2 Mn at 1.95–2.23 Å, 1 Li at 2.00 Å
O ×1; neighbours 1 B at 1.37 Å, 1 Li at 1.97 Å, 2 Mn at 2.13–2.17 Å
O ×1; neighbours 1 B at 1.40 Å, 2 Mn at 1.96–2.23 Å, 1 Li at 1.97 Å
O ×1; neighbours 1 B at 1.34 Å, 2 Mn at 2.09–2.14 Å
O ×1; neighbours 1 B at 1.39 Å, 2 Mn at 1.94–2.22 Å, 1 Li at 2.02 Å
Volume 174.6 Å³ per formula unit, formation energy -939 kcal/mol